## Crystal structures (calculated, machine-learned potential, ±5 kJ/mol per atom)

### EuP3
Space group C2/m (No. 12), 32 atoms in the conventional cell
Cell: a = 11.216 Å, b = 7.304 Å, c = 8.387 Å, β = 103.00 °
Eu ×4 at 0.7088 0.0000 0.2716; neighbours 11 P at 3.00–3.45 Å, 4 Eu at 3.81–4.39 Å
Eu ×4 at 0.0429 0.0000 0.2417; neighbours 9 P at 2.97–3.41 Å, 6 Eu at 3.81–4.64 Å
P ×4 at 0.3235 0.0000 0.3383; neighbours 3 P at 2.18–2.22 Å, 2 Eu at 3.07–3.37 Å
P ×4 at 0.4211 0.0000 0.1356; neighbours 3 P at 2.21 Å, 2 Eu at 3.17–3.40 Å
P ×8 at 0.4001 0.7605 0.4803; neighbours 2 P at 2.18 Å, 4 Eu at 2.97–3.41 Å
P ×8 at 0.3509 0.7415 0.0134; neighbours 2 P at 2.21–2.23 Å, 4 Eu at 3.00–3.45 Å
Volume 83.7 Å³ per formula unit, formation energy -300 kJ/mol

### EuPdP
Space group P6_3/mmc (No. 194), 6 atoms in the conventional cell
Cell: a = 4.126 Å, c = 8.349 Å
Eu ×2 at 0.0000 0.0000 0.5000; neighbours 6 Pd at 3.17 Å, 6 P at 3.17 Å, 8 Eu at 4.13–4.17 Å
P ×2 at 0.6667 0.3333 0.2500; neighbours 3 Pd at 2.38 Å, 6 Eu at 3.17 Å
Pd ×2 at 0.3333 0.6667 0.2500; neighbours 3 P at 2.38 Å, 6 Eu at 3.17 Å
Volume 61.5 Å³ per formula unit, formation energy -319 kJ/mol
Same arrangement of atoms: SrCuSb, BaCuSb, KHgAs, BaHgSn

### EuPtP
Space group P6_3/mmc (No. 194), 6 atoms in the conventional cell
Cell: a = 4.079 Å, c = 8.607 Å
Eu ×2 at 0.0000 0.0000 0.0000; neighbours 6 P at 3.19 Å, 6 Pt at 3.19 Å, 8 Eu at 4.08–4.30 Å
P ×2 at 0.3333 0.6667 0.7500; neighbours 3 Pt at 2.36 Å, 6 Eu at 3.19 Å
Pt ×2 at 0.6667 0.3333 0.7500; neighbours 3 P at 2.36 Å, 6 Eu at 3.19 Å
Volume 62.0 Å³ per formula unit, formation energy -331 kJ/mol
Same arrangement of atoms: BaZnGe, EuZnSi, SrZnSi

### Eu2Pt4P3
Space group I-4m2 (No. 119), 18 atoms in the conventional cell
Cell: a = 4.130 Å, c = 19.099 Å
Eu ×4 at 0.5000 0.0000 0.3796; neighbours 6 P at 3.09–3.11 Å, 9 Pt at 3.18–3.35 Å, 5 Eu at 4.13–4.95 Å
P ×4 at 0.5000 0.0000 0.6763; neighbours 5 Pt at 2.32–2.51 Å, 4 Eu at 3.11 Å
P ×2 at 0.0000 0.0000 0.5000; neighbours 4 Pt at 2.32 Å, 4 Eu at 3.09 Å
Pt ×4 at 0.5000 0.5000 0.2508; neighbours 4 P at 2.49–2.51 Å, 4 Pt at 2.92 Å, 4 Eu at 3.21–3.23 Å
Pt ×4 at 0.5000 0.0000 0.5550; neighbours 3 P at 2.32 Å, 5 Eu at 3.18–3.35 Å
Volume 162.9 Å³ per formula unit, formation energy -842 kJ/mol

### EuRu4P12
Space group Im-3 (No. 204), 34 atoms in the conventional cell
Cell: a = 8.034 Å
Eu ×2 at 0.0000 0.0000 0.0000; neighbours 12 P at 3.10 Å, 8 Ru at 3.48 Å
P ×24 at 0.3571 0.5000 0.8590; neighbours 2 P at 2.27–2.30 Å, 2 Ru at 2.35 Å, 1 Eu at 3.10 Å
Ru ×8 at 0.2500 0.2500 0.7500; neighbours 6 P at 2.35 Å, 2 Eu at 3.48 Å
Volume 259.2 Å³ per formula unit, formation energy -1093 kJ/mol
Same arrangement of atoms: CeOs4Sb12, LaOs4As12, CeFe4P12, PrPt4Ge12

### EuRu2P2
Space group I4/mmm (No. 139), 10 atoms in the conventional cell
Cell: a = 4.022 Å, c = 10.690 Å
Eu ×2 at 0.5000 0.5000 0.5000; neighbours 8 P at 3.23 Å, 8 Ru at 3.34 Å, 4 Eu at 4.02 Å
P ×4 at 0.0000 0.0000 0.6428; neighbours 4 Ru at 2.31 Å, 4 Eu at 3.23 Å
Ru ×4 at 0.5000 0.0000 0.7500; neighbours 4 P at 2.31 Å, 4 Ru at 2.84 Å, 4 Eu at 3.34 Å
Volume 86.5 Å³ per formula unit, formation energy -456 kJ/mol

### TlEuPS4
Space group Pnma (No. 62), 28 atoms in the conventional cell
Cell: a = 12.295 Å, b = 6.527 Å, c = 8.651 Å
Eu ×4 at 0.6384 0.7500 0.3901; neighbours 8 S at 2.95–3.39 Å
Tl ×4 at 0.6048 0.7500 0.8745; neighbours 8 S at 3.21–3.36 Å
P ×4 at 0.8484 0.7500 0.1239; neighbours 4 S at 2.03 Å
S ×8 at 0.2481 0.9991 0.3665; neighbours 1 P at 2.04 Å, 2 Eu at 3.01–3.06 Å, 2 Tl at 3.21–3.28 Å
S ×4 at 0.4331 0.7500 0.5783; neighbours 1 P at 2.04 Å, 3 Eu at 3.00–3.39 Å, 1 Tl at 3.32 Å
S ×4 at 0.4459 0.7500 0.1865; neighbours 1 P at 2.03 Å, 1 Eu at 2.95 Å, 3 Tl at 3.33–3.36 Å
Volume 173.5 Å³ per formula unit, formation energy -722 kJ/mol

### EuSnP
Space group P4/nmm (No. 129), 6 atoms in the conventional cell, origin choice 2
Cell: a = 4.258 Å, c = 8.719 Å
Eu ×2 at 0.7500 0.7500 0.1696; neighbours 5 P at 2.93–3.01 Å, 5 Sn at 3.32–3.87 Å, 8 Eu at 4.22–4.26 Å
Sn ×2 at 0.2500 0.2500 0.4493; neighbours 1 P at 2.46 Å, 4 Sn at 3.14 Å, 5 Eu at 3.32–3.87 Å
P ×2 at 0.7500 0.7500 0.8334; neighbours 1 Sn at 2.46 Å, 5 Eu at 2.93–3.01 Å
Volume 79.0 Å³ per formula unit, formation energy -258 kJ/mol
Same arrangement of atoms: SrSnP

---

## Crystal structure (±0.05 eV/atom)

EuZn2P2
Space group P-3m1 (No. 164), 5 atoms in the conventional cell
Cell: a = 4.072 Å, c = 6.967 Å
Eu ×1 at 0.0000 0.0000 0.0000; neighbours 6 P at 3.00 Å, 6 Zn at 3.49 Å, 6 Eu at 4.07 Å
Zn ×2 at 0.6667 0.3333 0.3694; neighbours 4 P at 2.45–2.52 Å, 3 Zn at 2.97 Å, 3 Eu at 3.49 Å
P ×2 at 0.6667 0.3333 0.7314; neighbours 4 Zn at 2.45–2.52 Å, 3 Eu at 3.00 Å
Volume 100.1 Å³ per formula unit, formation energy -0.840 eV/atom